## Relaxed crystal structures (computed, machine-learned potential, ±5 kJ/mol per atom)

### CrMoAl2B2
Space group Amm2 (No. 38), 12 atoms in the conventional cell
Cell: a = 3.036 Å, b = 3.139 Å, c = 13.808 Å
Al ×2 at 0.0000 0.5000 0.1932; neighbours 1 B at 2.17 Å, 4 Cr at 2.63 Å, 4 Al at 2.64 Å, 1 Mo at 3.02 Å
Al ×2 at 0.5000 0.0000 0.3008; neighbours 1 B at 2.34 Å, 4 Al at 2.64 Å, 4 Mo at 2.67 Å, 1 Cr at 2.95 Å
Cr ×2 at 0.5000 0.0000 0.0875; neighbours 6 B at 2.25–2.30 Å, 5 Al at 2.63–2.95 Å, 2 Mo at 2.86 Å, 4 Cr at 3.04–3.14 Å
B ×2 at 0.0000 0.5000 0.0357; neighbours 2 B at 1.76 Å, 1 Al at 2.17 Å, 4 Cr at 2.30 Å, 2 Mo at 2.32 Å
B ×2 at 0.5000 0.0000 0.4707; neighbours 2 B at 1.76 Å, 2 Cr at 2.25 Å, 4 Mo at 2.33 Å, 1 Al at 2.34 Å
Mo ×2 at 0.0000 0.5000 0.4122; neighbours 6 B at 2.32 Å, 5 Al at 2.67–3.02 Å, 2 Cr at 2.86 Å, 4 Mo at 3.04–3.14 Å
Volume 65.8 Å³ per formula unit, formation energy -220 kJ/mol

### Cs2Al2B2O7
Space group P2_1/c (No. 14), 26 atoms in the conventional cell
Cell: a = 6.674 Å, b = 7.043 Å, c = 9.640 Å, β = 114.93 °
Cs ×4 at 0.7245 0.8620 0.8793; neighbours 12 O at 3.05–3.81 Å
Al ×4 at 0.2616 0.6237 0.9615; neighbours 4 O at 1.71–1.75 Å
B ×4 at 0.1483 0.8894 0.7247; neighbours 3 O at 1.36–1.38 Å
O ×4 at 0.2464 0.8475 0.8783; neighbours 1 B at 1.38 Å, 1 Al at 1.75 Å, 3 Cs at 3.05–3.49 Å
O ×4 at 0.2428 0.8224 0.6329; neighbours 1 B at 1.37 Å, 1 Al at 1.75 Å, 4 Cs at 3.10–3.81 Å
O ×2 at 0.5000 0.5000 0.0000; neighbours 2 Al at 1.71 Å, 4 Cs at 3.40–3.46 Å
O ×4 at 0.9640 0.9995 0.6693; neighbours 1 B at 1.36 Å, 1 Al at 1.74 Å, 3 Cs at 3.21–3.62 Å
Volume 205.5 Å³ per formula unit, formation energy -3698 kJ/mol

### Cu2Al6B4O17
Space group Cm (No. 8), 58 atoms in the conventional cell
Cell: a = 14.745 Å, b = 5.664 Å, c = 10.541 Å, β = 134.38 °
Al ×4 at 0.7556 0.7486 0.5056; neighbours 6 O at 1.83–1.98 Å
Al ×4 at 0.2483 0.2508 0.9966; neighbours 6 O at 1.83–1.97 Å
Al ×2 at 0.0281 0.0000 0.2137; neighbours 5 O at 1.79–1.98 Å
Al ×2 at 0.6858 0.5000 0.1606; neighbours 5 O at 1.79–1.89 Å
Cu ×2 at 0.9731 0.0000 0.7865; neighbours 5 O at 1.87–2.21 Å
Cu ×2 at 0.3137 0.5000 0.8403; neighbours 5 O at 1.86–2.17 Å
B ×2 at 0.7604 0.0000 0.2592; neighbours 3 O at 1.35–1.39 Å
B ×2 at 0.2349 0.0000 0.7412; neighbours 3 O at 1.36–1.38 Å
B ×2 at 0.9970 0.5000 0.7321; neighbours 3 O at 1.36–1.38 Å
B ×2 at 0.0034 0.5000 0.2614; neighbours 3 O at 1.36–1.39 Å
O ×2 at 0.7566 0.0000 0.3838; neighbours 1 B at 1.35 Å, 2 Al at 1.92 Å
O ×2 at 0.2416 0.0000 0.6167; neighbours 1 B at 1.38 Å, 2 Al at 1.93 Å
O ×2 at 0.1270 0.5000 0.8758; neighbours 1 B at 1.38 Å, 2 Al at 1.90 Å
O ×2 at 0.8747 0.5000 0.1296; neighbours 1 B at 1.36 Å, 2 Al at 1.95 Å
O ×2 at 0.2894 0.5000 0.6418; neighbours 2 Al at 1.83 Å, 2 Cu at 1.86–1.97 Å
O ×2 at 0.7124 0.5000 0.3576; neighbours 4 Al at 1.82–1.98 Å
O ×2 at 0.8588 0.0000 0.0722; neighbours 3 Al at 1.80–1.86 Å, 1 Cu at 2.04 Å
O ×2 at 0.1505 0.0000 0.9505; neighbours 3 Al at 1.83–1.89 Å, 1 Cu at 1.87 Å
O ×4 at 0.0691 0.2872 0.3262; neighbours 1 B at 1.39 Å, 2 Al at 1.85–1.98 Å
O ×4 at 0.9303 0.2950 0.6605; neighbours 1 B at 1.36 Å, 1 Al at 1.87 Å, 1 Cu at 1.94 Å
O ×4 at 0.7594 0.7880 0.1926; neighbours 1 B at 1.39 Å, 2 Al at 1.85–1.97 Å
O ×4 at 0.2327 0.7953 0.8069; neighbours 1 B at 1.36 Å, 1 Al at 1.86 Å, 1 Cu at 1.94 Å
O ×2 at 0.5199 0.5000 0.0363; neighbours 2 Al at 1.79 Å, 2 Cu at 2.17–2.21 Å
Volume 314.6 Å³ per formula unit, formation energy -8010 kJ/mol

### ErAlB14
Space group Imma (No. 74), 64 atoms in the conventional cell
Cell: a = 5.882 Å, b = 10.424 Å, c = 8.200 Å
Er ×4 at 0.5000 0.2500 0.8492; neighbours 20 B at 2.52–3.21 Å, 2 Er at 3.36 Å, 2 Al at 3.60 Å
Al ×4 at 0.2500 0.2500 0.2500; neighbours 12 B at 2.10–2.43 Å, 2 Al at 2.94 Å, 2 Er at 3.60 Å
B ×8 at 0.0000 0.3327 0.9651; neighbours 6 B at 1.72–1.85 Å, 3 Er at 2.72–3.21 Å
B ×8 at 0.5000 0.3557 0.1256; neighbours 3 B at 1.75–1.80 Å, 2 Al at 2.10 Å, 1 Er at 2.52 Å
B ×8 at 0.0000 0.9101 0.8335; neighbours 6 B at 1.76–1.85 Å, 2 Al at 2.33 Å
B ×16 at 0.3367 0.9387 0.3379; neighbours 6 B at 1.77–1.92 Å, 2 Er at 2.67–2.79 Å
B ×16 at 0.7514 0.9203 0.9522; neighbours 6 B at 1.75–1.85 Å, 1 Al at 2.43 Å, 1 Er at 2.83 Å
Volume 125.7 Å³ per formula unit, formation energy -273 kJ/mol

### EuAl3B4O12
Space group C2 (No. 5), 120 atoms in the conventional cell
Cell: a = 7.206 Å, b = 9.299 Å, c = 16.131 Å, β = 90.51 °
Eu ×4 at 0.6699 0.1243 0.6683; neighbours 12 O at 2.33–3.09 Å
Eu ×2 at 0.5000 0.0526 0.0000; neighbours 12 O at 2.34–3.10 Å
Al ×4 at 0.3701 0.3382 0.1476; neighbours 6 O at 1.84–1.94 Å
Al ×4 at 0.4625 0.8388 0.1858; neighbours 6 O at 1.84–1.94 Å
Al ×4 at 0.3328 0.6785 0.3345; neighbours 6 O at 1.84–1.93 Å
Al ×4 at 0.2033 0.8457 0.4813; neighbours 6 O at 1.85–1.93 Å
Al ×2 at 0.5000 0.4997 0.0000; neighbours 6 O at 1.84–1.93 Å
B ×2 at 0.5000 0.0658 0.5000; neighbours 3 O at 1.36–1.38 Å
B ×4 at 0.5348 0.4025 0.3145; neighbours 3 O at 1.36–1.38 Å
B ×4 at 0.2977 0.7750 0.0186; neighbours 3 O at 1.36–1.38 Å
B ×4 at 0.6305 0.9023 0.3525; neighbours 3 O at 1.36–1.38 Å
B ×4 at 0.1667 0.0598 0.1632; neighbours 3 O at 1.37 Å
B ×2 at 0.5000 0.6228 0.5000; neighbours 3 O at 1.38 Å
B ×4 at 0.6658 0.1175 0.1700; neighbours 3 O at 1.37 Å
O ×4 at 0.5231 0.5471 0.3257; neighbours 1 B at 1.36 Å, 1 Al at 1.84 Å, 1 Eu at 2.33 Å
O ×2 at 0.5000 0.2143 0.5000; neighbours 1 B at 1.38 Å, 2 Al at 1.93 Å, 2 Eu at 3.08 Å
O ×4 at 0.0372 0.9854 0.1174; neighbours 1 B at 1.37 Å, 2 Al at 1.89–1.92 Å
O ×4 at 0.6676 0.9690 0.1654; neighbours 1 B at 1.38 Å, 2 Al at 1.92–1.94 Å, 1 Eu at 3.02 Å
O ×4 at 0.4025 0.8489 0.0746; neighbours 1 B at 1.36 Å, 1 Al at 1.84 Å, 1 Eu at 2.35 Å
O ×4 at 0.6590 0.3270 0.3635; neighbours 1 B at 1.38 Å, 2 Al at 1.93 Å, 2 Eu at 3.07 Å
O ×4 at 0.3011 0.9910 0.2089; neighbours 1 B at 1.37 Å, 1 Al at 1.87 Å, 1 Eu at 2.34 Å
O ×4 at 0.7943 0.1924 0.2162; neighbours 1 B at 1.37 Å, 2 Al at 1.89–1.93 Å
O ×4 at 0.5317 0.1859 0.1237; neighbours 1 B at 1.37 Å, 1 Al at 1.88 Å, 1 Eu at 2.36 Å
O ×4 at 0.5691 0.3272 0.7414; neighbours 1 B at 1.36 Å, 1 Al at 1.84 Å, 1 Eu at 2.34 Å
O ×4 at 0.2652 0.8265 0.5920; neighbours 1 B at 1.36 Å, 1 Al at 1.85 Å, 1 Eu at 2.35 Å
O ×4 at 0.3749 0.6974 0.4508; neighbours 1 B at 1.38 Å, 2 Al at 1.91 Å
O ×4 at 0.8081 0.1305 0.0061; neighbours 1 B at 1.36 Å, 1 Al at 1.84 Å, 1 Eu at 2.34 Å
O ×4 at 0.6653 0.7082 0.1684; neighbours 1 B at 1.38 Å, 2 Al at 1.92–1.94 Å, 1 Eu at 2.98 Å
O ×4 at 0.5080 0.8258 0.3032; neighbours 1 B at 1.38 Å, 2 Al at 1.92 Å, 2 Eu at 3.02–3.09 Å
O ×4 at 0.6403 0.0475 0.3415; neighbours 1 B at 1.36 Å, 1 Al at 1.85 Å, 1 Eu at 2.35 Å
O ×2 at 0.5000 0.4743 0.5000; neighbours 1 B at 1.38 Å, 2 Al at 1.92 Å
O ×4 at 0.3612 0.9973 0.4576; neighbours 1 B at 1.36 Å, 1 Al at 1.85 Å, 1 Eu at 2.36 Å
O ×4 at 0.8250 0.8525 0.0300; neighbours 1 B at 1.38 Å, 2 Al at 1.93 Å, 2 Eu at 3.03–3.10 Å
Volume 180.2 Å³ per formula unit, formation energy -6111 kJ/mol

### EuAl3B4O12
Space group R32 (No. 155), 60 atoms in the conventional cell
Cell: a = 9.283 Å, c = 7.236 Å
Eu ×3 at 0.3333 0.6667 0.6667; neighbours 12 O at 2.34–3.06 Å
Al ×9 at 0.1105 0.3333 0.3333; neighbours 6 O at 1.85–1.93 Å
B ×3 at 0.0000 0.0000 0.5000; neighbours 3 O at 1.38 Å
B ×9 at 0.5581 0.0000 0.5000; neighbours 3 O at 1.36–1.38 Å
O ×9 at 0.1490 0.0000 0.5000; neighbours 1 B at 1.38 Å, 2 Al at 1.92 Å
O ×9 at 0.4094 0.0000 0.5000; neighbours 1 B at 1.38 Å, 2 Al at 1.93 Å, 2 Eu at 3.06 Å
O ×18 at 0.5523 0.8516 0.4768; neighbours 1 B at 1.36 Å, 1 Al at 1.85 Å, 1 Eu at 2.34 Å
Volume 180.0 Å³ per formula unit, formation energy -6110 kJ/mol
Same arrangement of atoms: YAl3B4O12, GdAl3B4O12, NdGa3B4O12, TbFe3B4O12


## BaMg6B polymorphs (±7 meV/atom)

1) Amm2, 200.2 Å³ per formula unit, energy above the lowest 118 meV/atom
   Ba: 14 Mg at 3.37–4.08 Å, 2 B at 3.57 Å, 2 Ba at 4.61 Å
   Mg: 1 B at 2.41 Å, 8 Mg at 2.85–3.38 Å, 2 Ba at 3.81–4.08 Å
   Mg: 2 B at 2.69 Å, 5 Mg at 2.77–3.25 Å, 2 Ba at 3.37 Å
   Mg: 8 Mg at 2.95–3.25 Å, 2 Ba at 3.40 Å
   Mg: 6 Mg at 3.14–3.38 Å, 4 Ba at 4.03 Å
   B: 6 Mg at 2.41–2.69 Å, 2 Ba at 3.57 Å
2) Pm, 189.4 Å³ per formula unit, energy above the lowest 0 meV/atom
   Ba: 2 B at 3.09 Å, 2 Ba at 3.40 Å, 12 Mg at 3.43–4.05 Å
   Mg: 2 B at 2.43 Å, 10 Mg at 3.07–3.49 Å, 1 Ba at 3.43 Å
   Mg: 2 B at 2.39 Å, 10 Mg at 3.06–3.49 Å, 1 Ba at 3.65 Å
   Mg: 8 Mg at 3.06–3.40 Å, 2 Ba at 3.60–3.64 Å
   Mg: 1 B at 2.55 Å, 9 Mg at 3.06–3.40 Å, 2 Ba at 3.94 Å
   Mg: 9 Mg at 3.06–3.40 Å, 2 Ba at 3.89 Å
   Mg: 8 Mg at 3.09–3.40 Å, 4 Ba at 3.83–4.05 Å
   B: 5 Mg at 2.39–2.55 Å, 2 Ba at 3.09 Å


## Relaxed crystal structures (±0.05 eV/atom)

BaB2H8
Space group Pbcn (No. 60), 44 atoms in the conventional cell
Cell: a = 6.986 Å, b = 8.076 Å, c = 7.641 Å
Ba ×4 at 0.0000 0.3262 0.7500
B ×8 at 0.2431 0.0750 0.5536
H ×8 at 0.1389 0.0161 0.6645
H ×8 at 0.3102 0.9622 0.4672
H ×8 at 0.1539 0.1660 0.4560
H ×8 at 0.3727 0.1536 0.6236
Volume 107.8 Å³ per formula unit, formation energy -0.447 eV/atom

K4Ba2H16B14O33
Space group P-1 (No. 2), 138 atoms in the conventional cell
Cell: a = 8.987 Å, b = 12.839 Å, c = 13.257 Å, α = 106.78 °, β = 95.37 °, γ = 105.95 °
K: neighbours 8 to 9 O at 2.61–3.51 Å
Ba: neighbours 10 O at 2.66–3.58 Å
B: neighbours 3 to 4 O at 1.35–1.50 Å
H: neighbours 1 O at 0.96–0.98 Å
O: neighbours 0 to 2 H at 0.96–0.98 Å, 0 to 2 B at 1.35–1.50 Å, 0 to 3 K at 2.61–3.51 Å, 0 to 2 Ba at 2.66–3.58 Å
Volume 691.6 Å³ per formula unit, formation energy -2.244 eV/atom


## BaB4O7 polymorphs (±7 meV/atom)

a) Pnma, 105.0 Å³ per formula unit, relative energy 0 meV/atom; a = 8.973 Å, b = 10.933 Å, c = 4.281 Å
   Ba: 16 O at 2.68–3.36 Å
   B: 4 O at 1.41–1.57 Å
   O: 2 to 3 B at 1.41–1.57 Å, 2 to 4 Ba at 2.68–3.36 Å
b) P2_1/c, 134.9 Å³ per formula unit, relative energy 19 meV/atom; a = 10.492 Å, b = 8.207 Å, c = 12.964 Å, β = 104.8 °
   Ba: 10 to 11 O at 2.63–3.38 Å
   B: 3 to 4 O at 1.35–1.52 Å
   O: 2 B at 1.35–1.52 Å, 1 to 2 Ba at 2.63–3.38 Å


## Isostructural Ba3MB3O9, M = Dy, Ho, Er, Tm and Lu, P6_3cm (No. 185) (±0.03 eV/atom)

compound: Ba3DyB3O9, Ba3HoB3O9, Ba3ErB3O9, Ba3TmB3O9, Ba3LuB3O9
a (Å): 9.394, 9.383, 9.376, 9.365, 9.347
c (Å): 17.587, 17.542, 17.496, 17.447, 17.375
energy of formation (eV/atom): -3.268, -3.273, -3.279, -3.281, -3.280


## Ba3B2O6 polymorphs (±7 meV/atom)

1) R-3c, 172.8 Å³ per formula unit, relative energy 0 meV/atom; a = 9.468 Å, c = 13.358 Å
   Ba (0.683, 0.667, 0.917): 8 O at 2.65–3.12 Å
   B (0.000, 0.000, 0.386): 3 O at 1.39 Å
   O (0.477, 0.660, 0.053): 1 B at 1.39 Å, 4 Ba at 2.65–3.12 Å
2) Pnnm, 184.8 Å³ per formula unit, relative energy 69 meV/atom; a = 5.135 Å, b = 7.051 Å, c = 10.209 Å
   Ba (0.500, 0.000, 0.000): 6 O at 2.61–2.69 Å
   Ba (0.000, 0.000, 0.311): 6 O at 2.68 Å
   B (0.524, 0.766, 0.500): 3 O at 1.38–1.39 Å
   O (0.265, 0.816, 0.500): 1 B at 1.38 Å, 3 Ba at 2.61–2.69 Å
   O (0.155, 0.768, 0.882): 1 B at 1.39 Å, 3 Ba at 2.68 Å


## Isostructural Ba3RB9O18, R = Pr, Nd, Sm, Eu, Gd, Tb, Dy, Ho, Er, Tm and Lu, P6_3/m (No. 176) (±0.03 eV per atom)

compound,a (Å),c (Å),volume per formula unit (Å³),R–O distance (Å),formation energy (eV per formula unit)
Ba3PrB9O18,7.204,17.094,384.2,2.37,-94.06
Ba3NdB9O18,7.201,17.032,382.4,2.35,-94.14
Ba3SmB9O18,7.193,16.932,379.3,2.32,-94.24
Ba3EuB9O18,7.191,16.890,378.2,2.31,-93.37
Ba3GdB9O18,7.189,16.837,376.8,2.30,-94.33
Ba3TbB9O18,7.183,16.791,375.1,2.28,-94.48
Ba3DyB9O18,7.180,16.741,373.7,2.27,-94.62
Ba3HoB9O18,7.176,16.700,372.4,2.26,-94.70
Ba3ErB9O18,7.174,16.665,371.3,2.25,-94.78
Ba3TmB9O18,7.170,16.626,370.1,2.23,-94.79
Ba3LuB9O18,7.165,16.548,367.9,2.21,-94.75


## Relaxed crystal structures (±0.05 eV/atom)

### BaCaBO3F
Space group P1 (No. 1), 21 atoms in the conventional cell
Cell: a = 4.389 Å, b = 8.728 Å, c = 9.026 Å, α = 61.37 °, β = 89.75 °, γ = 89.39 °
Ba ×1 at 0.5353 0.7119 0.9982
Ba ×1 at 0.4732 0.9810 0.2993
Ba ×1 at 0.4763 0.2850 0.6958
Ca ×1 at 0.9755 0.6085 0.3863
Ca ×1 at 0.9735 0.9977 0.6092
Ca ×1 at 0.0291 0.3762 0.9973
B ×1 at 0.9890 0.3290 0.3236
B ×1 at 0.0016 0.0030 0.9975
B ×1 at 0.9906 0.6560 0.6720
O ×1 at 0.9807 0.1847 0.2985
O ×1 at 0.0048 0.4961 0.1881
O ×1 at 0.9047 0.8672 0.1479
O ×1 at 0.9822 0.3063 0.4863
O ×1 at 0.9820 0.7949 0.5095
O ×1 at 0.9836 0.4872 0.6959
O ×1 at 0.2087 0.1212 0.9965
O ×1 at 0.0066 0.6880 0.8079
O ×1 at 0.8935 0.0180 0.8482
F ×1 at 0.4739 0.6198 0.3823
F ×1 at 0.4719 0.0068 0.6090
F ×1 at 0.5281 0.4045 0.9938
Volume 101.2 Å³ per formula unit, formation energy -3.427 eV/atom

### Pb3TiN3
Space group P6_3/m (No. 176), 14 atoms in the conventional cell
Cell: a = 10.368 Å, c = 3.567 Å
Ti ×2 at 0.6667 0.3333 0.7500
Pb ×6 at 0.9763 0.6343 0.2500
N ×6 at 0.8727 0.4726 0.7500
Volume 166.0 Å³ per formula unit, formation energy 0.162 eV/atom

### MgNd2S4
Space group Pnma (No. 62), 28 atoms in the conventional cell
Cell: a = 13.726 Å, b = 8.119 Å, c = 6.576 Å
Nd ×4 at 0.0000 0.0000 0.5000
Nd ×4 at 0.2279 0.7500 0.9867
Mg ×4 at 0.0981 0.2500 0.9188
S ×8 at 0.1712 0.0168 0.7380
S ×4 at 0.0649 0.7500 0.2394
S ×4 at 0.0909 0.2500 0.2809
Volume 183.2 Å³ per formula unit, formation energy -2.133 eV/atom

### LaOs2Si2
Space group I4/mmm (No. 139), 10 atoms in the conventional cell
Cell: a = 4.207 Å, c = 9.945 Å
La ×2 at 0.0000 0.0000 0.0000
Si ×4 at 0.5000 0.5000 0.8654
Os ×4 at 0.0000 0.5000 0.7500
Volume 88.0 Å³ per formula unit, formation energy -0.656 eV/atom